Relaxed crystal structure (calculated, ±0.03 eV/atom)

Na2Ca29ZrSi16O56F16
Space group P1 (No. 1), 120 atoms in the conventional cell
Cell: a = 7.430 Å, b = 11.336 Å, c = 20.336 Å, α = 87.41 °, β = 83.84 °, γ = 88.67 °
Na: neighbours 2 to 3 F at 2.19–2.64 Å, 4 O at 2.27–2.87 Å
Ca: neighbours 2 to 7 O at 2.20–3.14 Å, 0 to 4 F at 2.12–2.53 Å
Zr: neighbours 6 O at 2.00–2.34 Å, 1 F at 2.12 Å
Si: neighbours 2 to 4 O at 1.58–1.79 Å, 0 to 1 F at 1.77 Å
O: neighbours 0 to 2 Si at 1.58–1.79 Å, 0 to 4 Ca at 2.20–3.14 Å, 0 to 1 O at 1.49–1.51 Å, 0 to 1 Na at 2.27–2.87 Å, 0 to 1 Zr at 2.00–2.34 Å
F: neighbours 2 to 4 Ca at 2.12–2.53 Å, 0 to 1 Na at 2.19–2.64 Å, 0 to 1 Si at 1.77 Å, 0 to 1 Zr at 2.12 Å
Volume 1701.0 Å³ per formula unit, formation energy -3.122 eV/atom